# Relaxed crystal structure (computed, from a machine-learned potential, ±0.05 eV/atom)

Eu2Ni17
Space group P6_3/mmc (No. 194), 38 atoms in the conventional cell
Cell: a = 8.283 Å, c = 8.011 Å
Eu ×2; neighbours 18 Ni at 2.92–3.22 Å, 5 Eu at 4.01–4.78 Å
Eu ×2; neighbours 20 Ni at 2.83–3.12 Å, 3 Eu at 4.78 Å
Ni ×4; neighbours 13 Ni at 2.36–2.68 Å, 1 Eu at 2.83 Å
Ni ×6; neighbours 10 Ni at 2.38–2.53 Å, 2 Eu at 3.12 Å
Ni ×12; neighbours 10 Ni at 2.35–2.68 Å, 2 Eu at 2.92–2.98 Å
Ni ×12; neighbours 9 Ni at 2.40–2.59 Å, 3 Eu at 3.01–3.22 Å
Volume 238.0 Å³ per formula unit, formation energy −0.071 eV/atom
Same arrangement of atoms: Dy2Ni17, Nd2Ni17, Tm2Ni17, Dy2Co17